Crystal structures of TaTe4 (calculated, machine-learned potential, ±0.8 kcal/mol)

A) P4/mcc, 142.4 Å³ per formula unit, relative energy 1.2 kcal/mol; a = 6.498 Å, c = 6.745 Å
   Ta: 8 Te at 2.88 Å, 2 Ta at 3.37 Å
   Te: 2 Ta at 2.88 Å, 3 Te at 2.91–3.30 Å

B) P4/ncc, 143.3 Å³ per formula unit, relative energy 0.1 kcal/mol; a = 9.184 Å, c = 20.380 Å
   Ta: 8 Te at 2.80–2.96 Å, 2 Ta at 3.10–3.97 Å
   Te: 2 Ta at 2.80–2.96 Å, 1 to 3 Te at 2.89–3.10 Å

C) P4/ncc, 143.4 Å³ per formula unit, relative energy 0.0 kcal/mol; a = 12.994 Å, c = 20.388 Å
   Ta: 8 Te at 2.80–2.97 Å, 2 Ta at 3.09–3.99 Å
   Te: 2 Ta at 2.80–2.97 Å, 1 to 3 Te at 2.90–3.10 Å


Crystal structures of TaTeN (±0.5 kcal/mol)

A) P4/nmm, 55.1 Å³ per formula unit, energy above the lowest 0.0 kcal/mol; a = 3.546 Å, c = 8.768 Å; origin choice 2
   Ta (0.750, 0.750, 0.123): 4 N at 2.08 Å, 4 Te at 3.05 Å
   Te (0.750, 0.750, 0.679): 4 Ta at 3.05 Å
   N (0.750, 0.250, 0.000): 4 Ta at 2.08 Å
B) C2/m, 64.0 Å³ per formula unit, energy above the lowest 12.2 kcal/mol; a = 13.847 Å, b = 3.599 Å, c = 11.051 Å, β = 111.6 °
   Ta (0.818, 0.500, 0.606): 4 N at 1.95–2.23 Å, 2 Te at 2.85–3.67 Å, 1 Ta at 2.88 Å
   Ta (0.600, 0.000, 0.598): 3 N at 1.99–2.11 Å, 2 Ta at 2.82–2.88 Å, 2 Te at 2.85 Å
   Te (0.878, 0.500, 0.882): 1 Te at 2.79 Å, 1 Ta at 2.85 Å
   Te (0.663, 0.500, 0.813): 1 Te at 2.79 Å, 3 Ta at 2.85–3.67 Å
   N (0.958, 0.500, 0.605): 3 Ta at 1.95–2.09 Å
   N (0.756, 0.000, 0.610): 4 Ta at 2.00–2.23 Å


Crystal structures of Tb (±0.6 kJ/mol)

1) R-3m, 31.2 Å³ per formula unit, relative energy 0.5 kJ/mol; a = 3.551 Å, c = 25.698 Å
   Tb (0.000, 0.000, 0.000): 12 Tb at 3.52–3.55 Å
   Tb (0.667, 0.333, 0.111): 12 Tb at 3.50–3.55 Å

2) P6_3/mmc, 31.0 Å³ per formula unit, relative energy 1.1 kJ/mol; a = 3.536 Å, c = 17.204 Å
   Tb (0.667, 0.333, 0.916): 12 Tb at 3.52–3.54 Å
   Tb (0.000, 0.000, 0.250): 12 Tb at 3.52–3.54 Å

3) P6_3/mmc, 31.4 Å³ per formula unit, relative energy 0.0 kJ/mol; a = 3.571 Å, c = 5.687 Å
   Tb (0.333, 0.667, 0.250): 12 Tb at 3.51–3.57 Å

4) Fm-3m, 31.0 Å³ per formula unit, relative energy 2.0 kJ/mol; a = 4.988 Å
   Tb (0.000, 0.000, 0.000): 12 Tb at 3.53 Å


Crystal structures of Tb11O20 (±5 kcal/mol)

a) P-1, 402.9 Å³ per formula unit, energy above the lowest 0.0 kcal/mol; a = 6.467 Å, b = 6.488 Å, c = 9.800 Å, α = 95.9 °, β = 90.1 °, γ = 99.9 °
   Tb: 7 to 8 O at 2.15–2.62 Å
   O: 4 Tb at 2.15–2.62 Å
b) P-1, 404.7 Å³ per formula unit, energy above the lowest 10.8 kcal/mol; a = 6.449 Å, b = 6.477 Å, c = 9.890 Å, α = 90.3 °, β = 96.1 °, γ = 99.7 °
   Tb: 6 to 8 O at 2.11–2.72 Å
   O: 4 Tb at 2.11–2.72 Å